# Relaxed crystal structures (calculated, ±0.05 eV per atom)

CO2
Space group I-42d (No. 122), 12 atoms in the conventional cell
Cell: a = 3.876 Å, c = 5.911 Å
C ×4 at 0.5000 0.0000 0.2500; neighbours 4 O at 1.39 Å
O ×8 at 0.2500 0.8298 0.3750; neighbours 2 C at 1.39 Å
Volume 22.2 Å³ per formula unit, formation energy -3.21 eV per formula unit

LaC2
Space group Immm (No. 71), 6 atoms in the conventional cell
Cell: a = 3.962 Å, b = 4.874 Å, c = 5.415 Å
La ×2 at 0.5000 0.5000 0.0000; neighbours 8 C at 2.67–2.78 Å, 12 La at 3.96–4.87 Å
C ×4 at 0.0000 0.8677 0.0000; neighbours 1 C at 1.29 Å, 4 La at 2.67–2.78 Å
Volume 52.3 Å³ per formula unit, formation energy -0.62 eV per formula unit

Rb2W2O5
Space group Imma (No. 74), 36 atoms in the conventional cell
Cell: a = 5.714 Å, b = 15.743 Å, c = 5.659 Å
Rb ×8 at 0.0000 0.8777 0.9960; neighbours 10 O at 2.78–2.87 Å
W ×4 at 0.5000 0.0000 0.0000; neighbours 6 O at 2.01 Å
W ×4 at 0.5000 0.7500 0.0262; neighbours 4 O at 1.91 Å
O ×8 at 0.2500 0.5009 0.2500; neighbours 2 W at 2.01 Å, 4 Rb at 2.78 Å
O ×8 at 0.5000 0.8714 0.9971; neighbours 2 W at 1.92–2.02 Å, 4 Rb at 2.79–2.87 Å
O ×4 at 0.2500 0.7500 0.2500; neighbours 2 W at 1.91 Å, 4 Rb at 2.85 Å
Volume 127.3 Å³ per formula unit, formation energy -15.83 eV per formula unit


# Median bond lengths in relaxed crystals

C(III)–O: neighbours 2; average length, median 1.24 Å; average length, middle 80% 1.23–1.30 Å; crystals 6; example CsMg6CO8. C(III)–O: neighbours 3; average length, median 1.39 Å; average length, middle 80% 1.38–1.41 Å; crystals 10; example LiMg6CO8.


# Mixtures of solids and their lowest-energy products at 0 K

2 CO2 + 2 Mn = C + MnO + MnCO3   -108 ± 4 kcal/mol
MgI2 + Eu = Mg + EuI2   -45 ± 1.8 kcal/mol
B2S3 + 2 Pu = 2 B + Pu2S3   -184 ± 14 kcal/mol
IrCl3 + Lu = Ir + LuCl3   -166 ± 2 kcal/mol


# Relaxed crystal structures (±0.07 eV/atom)

C3O2
Space group P2_12_12_1 (No. 19), 40 atoms in the conventional cell
Cell: a = 5.046 Å, b = 9.632 Å, c = 11.782 Å
C ×4; neighbours 1 O at 1.16 Å, 1 C at 1.28 Å
C ×4; neighbours 1 O at 1.16 Å, 1 C at 1.28 Å
C ×4; neighbours 1 O at 1.16 Å, 1 C at 1.28 Å
C ×4; neighbours 1 O at 1.16 Å, 1 C at 1.28 Å
C ×4; neighbours 2 C at 1.28 Å
C ×4; neighbours 2 C at 1.28 Å
O ×4; neighbours 1 C at 1.16 Å
O ×4; neighbours 1 C at 1.16 Å
O ×4; neighbours 1 C at 1.16 Å
O ×4; neighbours 1 C at 1.16 Å
Volume 71.6 Å³ per formula unit, formation energy -0.269 eV/atom

NaMg6Zn
Space group Amm2 (No. 38), 16 atoms in the conventional cell
Cell: a = 5.077 Å, b = 6.398 Å, c = 11.038 Å
Na ×2; neighbours 10 Mg at 3.11–3.26 Å, 2 Zn at 3.16 Å
Mg ×4; neighbours 1 Zn at 3.09 Å, 8 Mg at 3.12–3.25 Å, 2 Na at 3.17 Å
Mg ×2; neighbours 10 Mg at 3.14–3.20 Å, 2 Zn at 3.20 Å
Mg ×4; neighbours 2 Zn at 3.09 Å, 8 Mg at 3.11–3.29 Å, 2 Na at 3.11–3.26 Å
Mg ×2; neighbours 10 Mg at 3.12–3.21 Å, 2 Na at 3.20 Å
Zn ×2; neighbours 8 Mg at 3.09–3.20 Å, 2 Na at 3.16 Å
Volume 179.3 Å³ per formula unit, formation energy 0.060 eV/atom

ThGe2
Space group I4_1/amd (No. 141), 12 atoms in the conventional cell
Cell: a = 4.038 Å, c = 16.409 Å
Th ×4; neighbours 12 Ge at 3.14–3.44 Å, 8 Th at 4.04–4.57 Å
Ge ×8; neighbours 3 Ge at 2.50–2.63 Å, 6 Th at 3.14–3.44 Å
Volume 66.9 Å³ per formula unit, formation energy -0.581 eV/atom
Same arrangement of atoms: PuGe2, PrGe2, NdGe2, YGe2

Ce2CN2O2
Space group P-3m1 (No. 164), 7 atoms in the conventional cell
Cell: a = 3.918 Å, c = 8.318 Å
Ce ×2; neighbours 4 O at 2.35–2.38 Å, 3 N at 2.67 Å
C ×1; neighbours 2 N at 1.23 Å
N ×2; neighbours 1 C at 1.23 Å, 3 Ce at 2.67 Å
O ×2; neighbours 4 Ce at 2.35–2.38 Å
Volume 110.6 Å³ per formula unit, formation energy -2.285 eV/atom
Same arrangement of atoms: Pr2CN2O2, Eu2CN2O2, Y2CN2O2, Yb2CN2O2

W2AlSi3
Space group P4mm (No. 99), 6 atoms in the conventional cell
Cell: a = 3.207 Å, c = 8.037 Å
Al ×1; neighbours 5 Si at 2.64–2.67 Å, 5 W at 2.69 Å
Si ×1; neighbours 5 W at 2.58–2.61 Å, 5 Si at 2.64 Å
Si ×1; neighbours 5 W at 2.64–2.80 Å, 4 Al at 2.64 Å, 1 Si at 2.65 Å
Si ×1; neighbours 5 W at 2.58–2.66 Å, 4 Si at 2.64 Å, 1 Al at 2.67 Å
W ×1; neighbours 6 Si at 2.58–2.80 Å, 4 Al at 2.69 Å, 4 W at 3.21 Å
W ×1; neighbours 9 Si at 2.61–2.66 Å, 1 Al at 2.70 Å, 4 W at 3.21 Å
Volume 82.7 Å³ per formula unit, formation energy -0.259 eV/atom

PrNiGa2
Space group Cmmm (No. 65), 16 atoms in the conventional cell
Cell: a = 4.185 Å, b = 17.444 Å, c = 4.125 Å
Pr ×4; neighbours 10 Ga at 3.16–3.32 Å, 4 Ni at 3.17 Å, 7 Pr at 4.12–4.94 Å
Ga ×4; neighbours 1 Ni at 2.38 Å, 2 Ga at 2.53 Å, 6 Pr at 3.16–3.32 Å
Ga ×2; neighbours 4 Ni at 2.42 Å, 4 Ga at 2.94 Å, 4 Pr at 3.24 Å
Ga ×2; neighbours 4 Ni at 2.45 Å, 4 Ga at 2.94 Å, 4 Pr at 3.22 Å
Ni ×4; neighbours 5 Ga at 2.38–2.45 Å, 1 Ni at 2.54 Å, 4 Pr at 3.17 Å
Volume 75.3 Å³ per formula unit, formation energy -0.714 eV/atom